# Relaxed crystal structures (calculated, machine-learned potential, ±1.2 kcal/mol per atom)

### HoMn6Al6
Space group Immm (No. 71), 26 atoms in the conventional cell
Cell: a = 5.068 Å, b = 8.700 Å, c = 8.764 Å
Ho ×2 at 0.0000 0.0000 0.5000
Mn ×8 at 0.2500 0.7500 0.2500
Mn ×4 at 0.5000 0.2361 0.5000
Al ×4 at 0.5000 0.5000 0.3465
Al ×4 at 0.0000 0.6610 0.5000
Al ×4 at 0.0000 0.5000 0.8026
Volume 193.2 Å³ per formula unit, formation energy -79 kcal/mol

### TmNi3Ga2
Space group P6/mmm (No. 191), 18 atoms in the conventional cell
Cell: a = 8.856 Å, c = 3.864 Å
Tm ×1 at 0.0000 0.0000 0.0000
Tm ×2 at 0.6667 0.3333 0.5000
Ga ×6 at 0.6822 0.6822 0.5000
Ni ×3 at 0.5000 0.5000 0.0000
Ni ×6 at 0.8206 0.1794 0.0000
Volume 87.5 Å³ per formula unit, formation energy -82 kcal/mol

### Sc5Sb3
Space group Pnma (No. 62), 32 atoms in the conventional cell
Cell: a = 11.025 Å, b = 8.688 Å, c = 7.592 Å
Sc ×8 at 0.9341 0.5597 0.8052
Sc ×4 at 0.7691 0.7500 0.1778
Sc ×4 at 0.9944 0.7500 0.4743
Sc ×4 at 0.7122 0.7500 0.6574
Sb ×4 at 0.5228 0.7500 0.4062
Sb ×8 at 0.6745 0.5102 0.9356
Volume 181.8 Å³ per formula unit, formation energy -177 kcal/mol

### Zn2BiSbO6
Space group P2_1/m (No. 11), 20 atoms in the conventional cell
Cell: a = 5.449 Å, b = 8.000 Å, c = 5.526 Å, β = 92.38 °
Zn ×2 at 0.5230 0.7500 0.0071
Zn ×2 at 0.0139 0.7500 0.4696
Bi ×2 at 0.0000 0.5000 0.0000
Sb ×2 at 0.5000 0.5000 0.5000
O ×4 at 0.6379 0.4284 0.1941
O ×4 at 0.1816 0.0719 0.3743
O ×2 at 0.6089 0.2500 0.6362
O ×2 at 0.8666 0.7500 0.1345
Volume 120.3 Å³ per formula unit, formation energy -340 kcal/mol

### Mg14CrNi
Space group P-6m2 (No. 187), 16 atoms in the conventional cell
Cell: a = 6.225 Å, c = 9.896 Å
Mg ×3 at 0.9962 0.4981 0.0000
Mg ×3 at 0.0036 0.5018 0.5000
Mg ×6 at 0.1597 0.8403 0.2414
Mg ×2 at 0.6667 0.3333 0.2528
Cr ×1 at 0.0000 0.0000 0.5000
Ni ×1 at 0.0000 0.0000 0.0000
Volume 332.1 Å³ per formula unit, formation energy 31 kcal/mol

### Mg2Zn3Al4
Space group P6_3/mmc (No. 194), 18 atoms in the conventional cell
Cell: a = 5.041 Å, c = 14.388 Å
Mg ×4 at 0.3333 0.6667 0.8594
Al ×4 at 0.3333 0.6667 0.4341
Al ×4 at 0.0000 0.0000 0.4103
Zn ×6 at 0.1683 0.8317 0.2500
Volume 158.3 Å³ per formula unit, formation energy 10 kcal/mol

---

# Relaxed crystal structures (±0.05 eV per atom)

### KNaMnSi4O10
Space group P-1 (No. 2), 34 atoms in the conventional cell
Cell: a = 6.972 Å, b = 8.144 Å, c = 9.944 Å, α = 105.84 °, β = 99.14 °, γ = 114.74 °
K ×2 at 0.1651 0.7974 0.9913; neighbours 10 O at 2.71–3.55 Å
Na ×2 at 0.8383 0.8713 0.5891; neighbours 5 O at 2.37–2.65 Å
Mn ×2 at 0.6605 0.1067 0.4096; neighbours 5 O at 2.07–2.27 Å
Si ×2 at 0.2911 0.1757 0.8695; neighbours 4 O at 1.58–1.63 Å
Si ×2 at 0.4616 0.2956 0.2121; neighbours 4 O at 1.57–1.63 Å
Si ×2 at 0.0637 0.3629 0.7337; neighbours 4 O at 1.58–1.63 Å
Si ×2 at 0.3684 0.6348 0.2674; neighbours 4 O at 1.59–1.63 Å
O ×2 at 0.1086 0.5743 0.2044; neighbours 2 Si at 1.62 Å, 2 K at 2.71–3.12 Å
O ×2 at 0.8760 0.7351 0.1545; neighbours 2 Si at 1.63 Å, 1 K at 2.75 Å
O ×2 at 0.5333 0.3271 0.8661; neighbours 2 Si at 1.63 Å, 1 K at 3.01 Å
O ×2 at 0.6301 0.5580 0.7160; neighbours 2 Si at 1.63 Å
O ×2 at 0.5786 0.8635 0.7183; neighbours 1 Si at 1.57 Å, 1 Mn at 2.07 Å, 1 Na at 2.37 Å, 1 K at 3.01 Å
O ×2 at 0.5020 0.1780 0.5840; neighbours 1 Si at 1.59 Å, 2 Mn at 2.14–2.27 Å, 1 Na at 2.51 Å
O ×2 at 0.3244 0.1812 0.0364; neighbours 2 Si at 1.62 Å, 3 K at 2.72–3.55 Å
O ×2 at 0.9674 0.2170 0.5679; neighbours 1 Si at 1.58 Å, 1 Mn at 2.10 Å, 2 Na at 2.38–2.65 Å
O ×2 at 0.7212 0.4272 0.2287; neighbours 2 Si at 1.62 Å, 1 K at 2.89 Å
O ×2 at 0.8071 0.0392 0.2447; neighbours 1 Si at 1.58 Å, 1 Mn at 2.13 Å, 1 Na at 2.43 Å, 1 K at 2.99 Å
Volume 234.3 Å³ per formula unit, formation energy -49.78 eV per formula unit

### ErCo4B
Space group P6/mmm (No. 191), 12 atoms in the conventional cell
Cell: a = 4.986 Å, c = 6.811 Å
Er ×1 at 0.0000 0.0000 0.0000; neighbours 18 Co at 2.88–3.17 Å, 2 Er at 3.41 Å
Er ×1 at 0.0000 0.0000 0.5000; neighbours 6 B at 2.88 Å, 12 Co at 2.88 Å, 2 Er at 3.41 Å
Co ×2 at 0.6667 0.3333 0.0000; neighbours 9 Co at 2.43–2.88 Å, 3 Er at 2.88 Å
Co ×6 at 0.5000 0.5000 0.7127; neighbours 2 B at 2.04 Å, 7 Co at 2.43–2.90 Å, 4 Er at 2.88–3.17 Å
B ×2 at 0.6667 0.3333 0.5000; neighbours 6 Co at 2.04 Å, 3 Er at 2.88 Å
Volume 73.3 Å³ per formula unit, formation energy -1.68 eV per formula unit
Same arrangement of atoms: EuPt4B, NdCo4B, GdCo4B, LuNi4B

### NbIr
Space group P4/mmm (No. 123), 2 atoms in the conventional cell
Cell: a = 2.848 Å, c = 3.854 Å
Nb ×1 at 0.5000 0.5000 0.5000; neighbours 8 Ir at 2.79 Å, 10 Nb at 2.85–4.03 Å
Ir ×1 at 0.0000 0.0000 0.0000; neighbours 8 Nb at 2.79 Å, 4 Ir at 2.85 Å
Volume 31.3 Å³ per formula unit, formation energy -1.07 eV per formula unit
Same arrangement of atoms: TaAu, TiPd

### Li3CoBSiO7
Space group P2_1/m (No. 11), 26 atoms in the conventional cell
Cell: a = 4.939 Å, b = 6.045 Å, c = 8.188 Å, β = 95.54 °
Li ×2 at 0.2660 0.7500 0.3967; neighbours 4 O at 1.96–2.05 Å
Li ×4 at 0.7563 0.9914 0.2397; neighbours 5 O at 1.95–2.40 Å
Co ×2 at 0.3012 0.2500 0.1859; neighbours 6 O at 1.83–1.93 Å
Si ×2 at 0.2211 0.7500 0.0708; neighbours 4 O at 1.60–1.64 Å
B ×2 at 0.2075 0.2500 0.4601; neighbours 3 O at 1.33–1.40 Å
O ×2 at 0.8671 0.7500 0.3886; neighbours 1 B at 1.33 Å, 3 Li at 1.95–1.96 Å
O ×2 at 0.4669 0.2500 0.4092; neighbours 1 B at 1.38 Å, 1 Co at 1.93 Å, 1 Li at 1.97 Å
O ×2 at 0.0224 0.2500 0.3195; neighbours 1 B at 1.40 Å, 1 Co at 1.84 Å, 2 Li at 2.11 Å
O ×4 at 0.3198 0.9481 0.1997; neighbours 1 Si at 1.64 Å, 1 Co at 1.83 Å, 2 Li at 2.05–2.16 Å
O ×2 at 0.8920 0.7500 0.0291; neighbours 1 Si at 1.63 Å, 1 Co at 1.92 Å, 2 Li at 2.40 Å
O ×2 at 0.6349 0.2500 0.0954; neighbours 1 Si at 1.60 Å, 1 Co at 1.87 Å, 2 Li at 2.02 Å
Volume 121.6 Å³ per formula unit, formation energy -29.41 eV per formula unit

### TlBiTe2
Space group R-3m (No. 166), 12 atoms in the conventional cell
Cell: a = 4.495 Å, c = 22.945 Å
Tl ×3 at 0.0000 0.0000 0.5000; neighbours 6 Te at 3.31 Å
Bi ×3 at 0.3333 0.6667 0.6667; neighbours 6 Te at 3.15 Å
Te ×6 at 0.6667 0.3333 0.5892; neighbours 3 Bi at 3.15 Å, 3 Tl at 3.31 Å
Volume 133.9 Å³ per formula unit, formation energy -0.95 eV per formula unit
Same arrangement of atoms: SmYSe2, MgMnN2, CaEuO2, ZnCoO2

### AlGa3
Space group I4/mmm (No. 139), 8 atoms in the conventional cell
Cell: a = 4.035 Å, c = 8.570 Å
Al ×2 at 0.5000 0.5000 0.5000; neighbours 12 Ga at 2.85–2.94 Å
Ga ×4 at 0.0000 0.5000 0.2500; neighbours 8 Ga at 2.85–2.94 Å, 4 Al at 2.94 Å
Ga ×2 at 0.0000 0.0000 0.5000; neighbours 4 Al at 2.85 Å, 8 Ga at 2.94 Å
Volume 69.7 Å³ per formula unit, formation energy 0.17 eV per formula unit
Same arrangement of atoms: Ag3As, SrDy3, Be3Ni, PdCd3

### CdNd2As2O
Space group Pm (No. 6), 6 atoms in the conventional cell
Cell: a = 4.252 Å, b = 4.057 Å, c = 8.186 Å, β = 90.20 °
Nd ×1 at 0.0012 0.5000 0.7493; neighbours 1 O at 2.11 Å, 4 As at 2.98 Å, 4 Cd at 3.60 Å
Nd ×1 at 0.9996 0.0000 0.3676; neighbours 2 O at 2.27 Å, 6 As at 3.25–3.38 Å, 2 Cd at 3.64–3.66 Å
Cd ×1 at 0.5007 0.0000 0.0049; neighbours 3 As at 2.57 Å, 6 Nd at 3.60–3.66 Å
As ×1 at 0.4976 0.5000 0.1983; neighbours 2 Cd at 2.57 Å, 4 Nd at 3.25 Å
As ×1 at 0.5011 0.0000 0.6889; neighbours 1 Cd at 2.59 Å, 6 Nd at 2.98–3.38 Å
O ×1 at 0.9999 0.5000 0.4911; neighbours 3 Nd at 2.11–2.27 Å
Volume 141.2 Å³ per formula unit, formation energy -9.62 eV per formula unit

### La3ZrSb5
Space group P6_3/mcm (No. 193), 18 atoms in the conventional cell
Cell: a = 9.564 Å, c = 6.315 Å
La ×6 at 0.3830 0.0000 0.7500; neighbours 9 Sb at 3.24–3.42 Å, 10 La at 3.87–5.16 Å, 2 Zr at 3.99 Å
Zr ×2 at 0.0000 0.0000 0.0000; neighbours 6 Sb at 2.94 Å, 2 Zr at 3.16 Å, 6 La at 3.99 Å
Sb ×4 at 0.6667 0.3333 0.5000; neighbours 2 Sb at 3.16 Å, 6 La at 3.37 Å
Sb ×6 at 0.7402 0.0000 0.7500; neighbours 2 Zr at 2.94 Å, 5 La at 3.24–3.42 Å
Volume 250.1 Å³ per formula unit, formation energy -10.99 eV per formula unit
Same arrangement of atoms: U3TiSn5, Ce3ZrSb5, Ce3HfSb5